# Median bond lengths in relaxed crystals (computed, machine-learned potential)

| bond | neighbours | average length, median (Å) | average length, middle 80% (Å) | crystals | example |
| --- | --- | --- | --- | --- | --- |
| Ta(V)–O | 6 | 1.98 | 1.95–2.01 | 488 | RbTaO3 |
| W(V)–O | 6 | 1.96 | 1.93–1.99 | 49 | KWO3 |
| Re(V)–O | 6 | 1.96 | 1.93–1.97 | 24 | Na5MgReO6 |
| Os(V)–O | 6 | 1.96 | 1.93–1.98 | 28 | NaNd2OsO6 |
| Ir(V)–O | 6 | 1.96 | 1.95–1.98 | 38 | NaIrO3 |
| Au(V)–O | 6 | 2.06 | 1.99–2.12 | 4 | CsAuO3 |

* * *

bond,neighbours,"average length, median (Å)","average length, middle 80% (Å)",crystals,example
Hf–N,3,2.23,2.11–2.29,4,Hf4N3
Ta–N,3,2.04,1.94–2.22,9,Sr3TaN3
W–N,3,1.88,1.86–1.90,5,Li3WN2
Re–N,3,1.81,1.78–1.87,8,Ba6Re2N6O
Os–N,3,1.85,1.74–1.91,5,Ba3OsN3
Ir–N,3,1.88,1.83–1.97,13,Ca3Ir2N4
Pt–N,3,1.95,1.92–2.03,4,Ca5Pt2N6

* * *

bond  neighbours  average length, median (Å)  average length, middle 80% (Å)  crystals  example
Hf–N  4           2.07                        2.05–2.26                       9         Sr7HfN6
Ta–N  4           1.95                        1.93–2.07                       27        Li7TaN4
W–N   4           1.87                        1.85–1.89                       45        Na3W2N5
Re–N  4           1.86                        1.82–1.94                       30        K15Re7N19
Os–N  4           1.89                        1.82–1.96                       27        Li7OsN4
Ir–N  4           1.96                        1.90–2.00                       30        CsIrN2
Pt–N  4           2.04                        1.95–2.07                       31        Ca4PtN4
Au–N  4           2.03                        2.03–2.06                       4         AuN7O9

* * *

| bond | neighbours | average length, median (Å) | average length, middle 80% (Å) | crystals | example |
| --- | --- | --- | --- | --- | --- |
| Ta(III)–N | 3 | 1.95 | 1.94–2.04 | 4 | Na3TaN2 |
| W(III)–N | 3 | 1.87 | 1.86–1.88 | 4 | Na3WN2 |
| Ir(III)–N | 3 | 1.90 | 1.86–1.99 | 5 | Ca3Ir2N4 |